## Crystal structures (calculated, ±3 kJ/mol per atom)

Ba2PrVO6
Space group Fm-3m (No. 225), 40 atoms in the conventional cell
Cell: a = 8.365 Å
Ba ×8; neighbours 12 O at 2.96 Å
Pr ×4; neighbours 6 O at 2.30 Å
V ×4; neighbours 6 O at 1.89 Å
O ×24; neighbours 1 V at 1.89 Å, 1 Pr at 2.30 Å, 4 Ba at 2.96 Å
Volume 146.3 Å³ per formula unit, formation energy -2994 kJ/mol
Same arrangement of atoms: Rb2InSbF6, CeEu2ZrO6, Rb2LiNdF6, K2NaTaCl6

Ba2PrWO6
Space group Fm-3m (No. 225), 40 atoms in the conventional cell
Cell: a = 8.527 Å
Ba ×8; neighbours 12 O at 3.02 Å
Pr ×4; neighbours 6 O at 2.30 Å
W ×4; neighbours 6 O at 1.96 Å
O ×24; neighbours 1 W at 1.96 Å, 1 Pr at 2.30 Å, 4 Ba at 3.02 Å
Volume 155.0 Å³ per formula unit, formation energy -2940 kJ/mol
Same arrangement of atoms: Ca2InVO6, Rb2BiAuBr6, Sr2TiSbO6, Cs2LiMoI6

Ba2PrWO6
Space group Pn-3 (No. 201), 40 atoms in the conventional cell
Cell: a = 8.524 Å
Ba ×2; neighbours 12 O at 3.02 Å
Ba ×6; neighbours 12 O at 2.86–3.18 Å
Pr ×4; neighbours 6 O at 2.31 Å
W ×4; neighbours 6 O at 1.96 Å
O ×24; neighbours 1 W at 1.96 Å, 1 Pr at 2.31 Å, 4 Ba at 2.86–3.18 Å
Volume 154.8 Å³ per formula unit, formation energy -2942 kJ/mol
Same arrangement of atoms: Ba2SmWO6, Ba2NdSbO6, Ba2TbZrO6, Ba2GdWO6